Relaxed crystal structures (calculated, machine-learned potential, ±0.05 eV/atom)

### LiCuS
Space group F-43m (No. 216), 12 atoms in the conventional cell
Cell: a = 5.548 Å
Li ×4 at 0.0000 0.0000 0.5000
Cu ×4 at 0.0000 0.0000 0.0000
S ×4 at 0.2500 0.2500 0.2500
Volume 42.7 Å³ per formula unit, formation energy -0.906 eV/atom
Same arrangement of atoms: NaAgO, CsRbN, LiMgP

### Na2CoP2O7
Space group P4_2/mnm (No. 136), 48 atoms in the conventional cell
Cell: a = 7.728 Å, c = 10.196 Å
Na ×4 at 0.1940 0.8060 0.5000
Na ×4 at 0.1447 0.8553 0.0000
Co ×4 at 0.0000 0.5000 0.7500
P ×8 at 0.6380 0.3620 0.7918
O ×4 at 0.5000 0.5000 0.8482
O ×16 at 0.1937 0.5800 0.1440
O ×8 at 0.6368 0.3632 0.3550
Volume 152.2 Å³ per formula unit, formation energy -2.367 eV/atom
Same arrangement of atoms: Rb2MnV2O7, Na2ZnP2O7, K2MgV2O7

### RbK2MgTbV2O8
Space group P1 (No. 1), 15 atoms in the conventional cell
Cell: a = 5.625 Å, b = 5.977 Å, c = 7.834 Å, α = 76.03 °, β = 74.96 °, γ = 62.21 °
K ×1 at 0.6819 0.7329 0.8805
K ×1 at 0.2642 0.3316 0.1577
Rb ×1 at 0.8249 0.9354 0.4683
Tb ×1 at 0.9866 0.0148 0.0124
Mg ×1 at 0.0244 0.3102 0.6264
V ×1 at 0.5723 0.6061 0.2956
V ×1 at 0.4236 0.4275 0.7020
O ×1 at 0.7410 0.3337 0.1749
O ×1 at 0.7942 0.7691 0.1738
O ×1 at 0.2824 0.8423 0.2135
O ×1 at 0.7506 0.1813 0.7842
O ×1 at 0.2231 0.2253 0.8246
O ×1 at 0.2529 0.6834 0.8170
O ×1 at 0.3069 0.4298 0.4948
O ×1 at 0.6940 0.5310 0.5160
Volume 222.8 Å³ per formula unit, formation energy -2.568 eV/atom

### SmY3
Space group I4/mmm (No. 139), 8 atoms in the conventional cell
Cell: a = 5.074 Å, c = 10.115 Å
Sm ×2 at 0.5000 0.5000 0.5000
Y ×4 at 0.0000 0.5000 0.2500
Y ×2 at 0.5000 0.5000 0.0000
Volume 130.2 Å³ per formula unit, formation energy 0.057 eV/atom
Same arrangement of atoms: Pd3Hg, Rb3Pm, Co3Cu, Na3W

### K2SrBe2F8
Space group R-3m (No. 166), 39 atoms in the conventional cell
Cell: a = 5.349 Å, c = 20.289 Å
K ×6 at 0.3333 0.6667 0.8681
Sr ×3 at 0.0000 0.0000 0.0000
Be ×6 at 0.6667 0.3333 0.9308
F ×18 at 0.8244 0.1756 0.9063
F ×6 at 0.3333 0.6667 0.9934
Volume 167.6 Å³ per formula unit, formation energy -3.641 eV/atom
Same arrangement of atoms: Ba2SrP2O8

### HgAl2Te4
Space group I-4 (No. 82), 14 atoms in the conventional cell
Cell: a = 6.110 Å, c = 11.702 Å
Al ×2 at 0.5000 0.0000 0.7500
Al ×2 at 0.0000 0.0000 0.0000
Hg ×2 at 0.0000 0.0000 0.5000
Te ×8 at 0.7770 0.2493 0.8609
Volume 218.4 Å³ per formula unit, formation energy -0.498 eV/atom
Same arrangement of atoms: CdIn2Se4, HgAl2Se4, CdIn2Te4, MgIn2Te4

### TlIO4
Space group I4_1/a (No. 88), 24 atoms in the conventional cell, origin choice 2
Cell: a = 5.903 Å, c = 12.600 Å
Tl ×4 at 0.0000 0.2500 0.1250
I ×4 at 0.5000 0.7500 0.1250
O ×16 at 0.8703 0.0386 0.7045
Volume 109.8 Å³ per formula unit, formation energy -0.362 eV/atom
Same arrangement of atoms: NaReO4, BaWO4, KIO4, RbIO4

### Sr2AgBi
Space group Fm-3m (No. 225), 16 atoms in the conventional cell
Cell: a = 7.959 Å
Sr ×8 at 0.2500 0.7500 0.7500
Ag ×4 at 0.0000 0.0000 0.5000
Bi ×4 at 0.0000 0.0000 0.0000
Volume 126.1 Å³ per formula unit, formation energy -0.701 eV/atom
Same arrangement of atoms: Lu2CuAu, Pm2CdGa, Nd2ZnHg, LiLa2Al